Mixtures of solids and their lowest-energy products at 0 K (computed, from a machine-learned potential)

3 Cs2O + 4 CoO ⟶ 2 Co + Cs6Co2O7   -1.53 ± 0.3 eV
TiCl4 + CrCl3: no products of lower energy found

---

TiCl4 + NbCl5: no products of lower energy found
Pr2Te3 + RuTe2: no products of lower energy found
P2S5 + 3 Na2S → 2 Na3PS4   -405 ± 40 kJ/mol
ZrSe2 + Y2Se3: no products of lower energy found
3 Tc2O7 + 14 Dy → 6 Tc + 7 Dy2O3   -9921 ± 80 kJ/mol
ScF3 + Th: no products of lower energy found
EuI2 + RhI3: no products of lower energy found
3 ZrI4 + 4 Sm → Zr + 4 SmI2 + 2 ZrI2   -1241 ± 40 kJ/mol
AcI3 + LiI: no products of lower energy found
4 YbBr3 + Hf → HfBr4 + 4 YbBr2   -294 ± 30 kJ/mol

---

3 NbF5 + 5 Er -> 3 Nb + 5 ErF3
Formation energies (eV): NbF5 -18.966; Er 0.000; Nb 0.000; ErF3 -17.693.
ΔE = 3×(0.000) + 5×(-17.693) − 3×(-18.966) − 5×(0.000) ≈ -31.57 ± 0.5 eV

36 PdS + 24 Eu -> 24 EuS + Pd16S7 + 5 Pd4S
Formation energies (eV): PdS -0.881; Eu 0.000; EuS -4.955; Pd16S7 -6.757; Pd4S -1.072.
ΔE = 24×(-4.955) + 1×(-6.757) + 5×(-1.072) − 36×(-0.881) − 24×(0.000) ≈ -99.32 ± 1.4 eV

ErF3 + SnF2: no products of lower energy found

RhCl3 + AuCl3: no products of lower energy found

---

NaCl + WCl4: no products of lower energy found
IrI3 + PtI4: no products of lower energy found
TaBr5 + AcBr3: no products of lower energy found
3 TaF5 + 5 Pr ⟶ 3 Ta + 5 PrF3   -652 ± 10 kcal/mol
SmN + 3 Al ⟶ AlN + SmAl2   -39 ± 10 kcal/mol
RuS2 + Bi: no products of lower energy found
SrBr2 + Pr: no products of lower energy found
Pr2S3 + 2 La ⟶ Pr + 2 LaS + PrS   -49 ± 6 kcal/mol